Polymorphs of CH4N2O2S (calculated, from a machine-learned potential, ±7 meV/atom)

a) P-1, 95.8 Å³ per formula unit, relative energy 0 meV/atom
   H: 0 to 1 O at 0.99 Å, 0 to 1 N at 1.01 Å
   C: 2 to 3 N at 1.31–1.39 Å, 0 to 1 S at 1.67 Å
   S: 0 to 1 C at 1.67 Å, 0 to 4 O at 1.45–1.57 Å
   N: 1 to 2 H at 1.01 Å, 1 to 2 C at 1.31–1.39 Å
   O: 1 S at 1.45–1.57 Å, 0 to 1 H at 0.99 Å

b) Pnma, 101.6 Å³ per formula unit, relative energy 100 meV/atom
   H: 1 N at 1.02 Å
   C: 2 N at 1.31 Å, 1 S at 1.85 Å
   S: 2 O at 1.50 Å, 1 C at 1.85 Å
   N: 2 H at 1.02 Å, 1 C at 1.31 Å
   O: 1 S at 1.50 Å

---

Crystal structure (±5 kJ/mol per atom)

### C2H14N8O5
Space group Fdd2 (No. 43), 232 atoms in the conventional cell
Cell: a = 18.887 Å, b = 22.852 Å, c = 4.741 Å
H ×16; neighbours 1 N at 1.01 Å
H ×16; neighbours 1 N at 1.01 Å
H ×16; neighbours 1 N at 1.01 Å
H ×16; neighbours 1 N at 1.02 Å
H ×16; neighbours 1 N at 1.02 Å
H ×16; neighbours 1 N at 1.01 Å
H ×16; neighbours 1 O at 0.98 Å
C ×16; neighbours 3 N at 1.33 Å
N ×16; neighbours 2 O at 1.25 Å
N ×16; neighbours 2 H at 1.01 Å, 1 C at 1.33 Å
N ×16; neighbours 2 H at 1.01 Å, 1 C at 1.33 Å
N ×16; neighbours 2 H at 1.01 Å, 1 C at 1.33 Å
O ×16; neighbours 1 N at 1.25 Å
O ×16; neighbours 1 N at 1.26 Å
O ×8; neighbours 2 H at 0.98 Å
Volume 255.8 Å³ per formula unit, formation energy -1090 kJ/mol

---

JH3C3O6, J = La, Ce, Nd, Sm, Tb and Tm, space group R3m (No. 160) (±1.2 kcal/mol per atom)

compound,a (Å),c (Å),volume per formula unit (Å³),J–O distance (Å),formation energy (kcal/mol)
LaH3C3O6,10.690,4.126,136.1,2.51,-487
CeH3C3O6,10.626,4.079,133.0,2.48,-485
NdH3C3O6,10.531,4.045,129.5,2.44,-482
SmH3C3O6,10.462,4.012,126.8,2.42,-481
TbH3C3O6,10.367,3.960,122.9,2.38,-482
TmH3C3O6,10.246,3.915,118.6,2.33,-481

---

Polymorphs of CH5F3O5S (±10 kJ/mol)

1) P2_1/c, 174.1 Å³ per formula unit, energy above the lowest 282.0 kJ/mol; a = 9.704 Å, b = 9.773 Å, c = 8.063 Å, β = 114.4 °
   H: 1 O at 0.96–0.99 Å
   C: 3 F at 1.32 Å, 1 S at 1.86 Å
   S: 2 O at 1.48–1.59 Å, 1 C at 1.86 Å
   O: 0 to 2 H at 0.96–0.99 Å, 0 to 1 S at 1.48–1.59 Å, 0 to 1 O at 1.21 Å
   F: 1 C at 1.32 Å

2) P2_1/c, 163.0 Å³ per formula unit, energy above the lowest 0.0 kJ/mol; a = 9.819 Å, b = 8.808 Å, c = 7.596 Å, β = 97.0 °
   H: 1 O at 0.97–1.10 Å
   C: 3 F at 1.32 Å, 1 S at 1.83 Å
   S: 3 O at 1.44 Å, 1 C at 1.83 Å
   O: 0 to 1 S at 1.44 Å, 0 to 3 H at 0.97–1.10 Å
   F: 1 C at 1.32 Å